# MgMoW2Te2Se2S2 polymorphs (computed, machine-learned potential, ±1.5 kcal/mol)

1) P1, 312.5 Å³ per formula unit, energy above the lowest 4.6 kcal/mol; a = 3.303 Å, b = 3.303 Å, c = 33.114 Å, α = 87.9 °, β = 87.7 °, γ = 60.0 °
   Mg: 1 S at 2.73 Å, 1 Te at 3.10 Å
   Te: 3 Mo at 2.68 Å, 6 Te at 3.30 Å, 0 to 1 Mg at 3.10 Å
   Mo: 6 Te at 2.68 Å, 6 Mo at 3.30 Å
   W: 0 to 6 Se at 2.53 Å, 0 to 6 S at 2.43 Å
   Se: 3 W at 2.53 Å
   S: 3 W at 2.43 Å, 0 to 1 Mg at 2.73 Å

2) Cm, 316.7 Å³ per formula unit, energy above the lowest 5.0 kcal/mol; a = 5.726 Å, b = 3.306 Å, c = 33.503 Å, β = 93.0 °
   Mg: 1 S at 2.71 Å, 1 Se at 2.89 Å
   Te: 3 Mo at 2.68 Å, 6 Te at 3.31 Å
   Mo: 6 Te at 2.68 Å, 6 Mo at 3.31 Å
   W: 0 to 6 Se at 2.53 Å, 0 to 6 S at 2.43 Å
   Se: 3 W at 2.53 Å, 0 to 1 Mg at 2.89 Å
   S: 3 W at 2.43 Å, 0 to 1 Mg at 2.71 Å

3) P3m1, 211.8 Å³ per formula unit, energy above the lowest 0.0 kcal/mol; a = 3.299 Å, c = 22.467 Å
   Mg: 1 Se at 2.92 Å, 1 Te at 3.08 Å
   Te: 3 Mo at 2.68 Å, 0 to 1 Mg at 3.08 Å, 6 Te at 3.30 Å
   Mo: 6 Te at 2.68 Å, 6 Mo at 3.30 Å
   W: 0 to 6 Se at 2.53 Å, 0 to 6 S at 2.44 Å
   Se: 3 W at 2.53 Å, 0 to 1 Mg at 2.92 Å
   S: 3 W at 2.44 Å

4) P3m1, 211.6 Å³ per formula unit, energy above the lowest 5.1 kcal/mol; a = 3.308 Å, c = 22.332 Å
   Mg: 1 S at 2.73 Å, 1 Te at 3.14 Å
   Te: 3 W at 2.68 Å, 6 Te at 3.31 Å, 0 to 1 Mg at 3.14 Å
   Mo: 6 Se at 2.53 Å
   W: 0 to 6 S at 2.43 Å, 0 to 6 Te at 2.68 Å, 0 to 6 W at 3.31 Å
   Se: 3 Mo at 2.53 Å
   S: 3 W at 2.43 Å, 0 to 1 Mg at 2.73 Å

5) P1, 309.7 Å³ per formula unit, energy above the lowest 12.7 kcal/mol; a = 3.319 Å, b = 3.319 Å, c = 32.499 Å, α = 90.7 °, β = 92.2 °, γ = 120.0 °
   Mg: 1 S at 2.64 Å, 1 Se at 2.91 Å
   Te: 3 W at 2.69 Å
   Mo: 6 S at 2.43 Å
   W: 0 to 6 Se at 2.53 Å, 0 to 6 Te at 2.69 Å, 0 to 6 W at 3.32 Å
   Se: 3 W at 2.53 Å, 0 to 1 Mg at 2.91 Å
   S: 3 Mo at 2.43 Å, 0 to 1 Mg at 2.64 Å

6) P1, 311.0 Å³ per formula unit, energy above the lowest 5.0 kcal/mol; a = 3.306 Å, b = 3.306 Å, c = 32.901 Å, α = 87.6 °, β = 87.8 °, γ = 60.0 °
   Mg: 1 S at 2.71 Å, 1 Se at 2.90 Å
   Te: 3 Mo at 2.68 Å, 6 Te at 3.31 Å
   Mo: 6 Te at 2.68 Å, 6 Mo at 3.31 Å
   W: 0 to 6 Se at 2.53 Å, 0 to 6 S at 2.43 Å
   Se: 3 W at 2.53 Å, 0 to 1 Mg at 2.90 Å
   S: 3 W at 2.43 Å, 0 to 1 Mg at 2.71 Å

* * *

# Mo2WTe6 polymorphs (±7 meV/atom)

1) P-6m2, 327.9 Å³ per formula unit, energy above the lowest 0 meV/atom; a = 3.509 Å, c = 30.750 Å
   Te: 0 to 3 W at 2.72 Å, 0 to 3 Mo at 2.71 Å
   Mo: 6 Te at 2.71 Å, 6 Mo at 3.51 Å
   W: 6 Te at 2.72 Å, 6 W at 3.51 Å

2) P3m1, 326.0 Å³ per formula unit, energy above the lowest 0 meV/atom; a = 3.510 Å, c = 30.552 Å
   Te: 0 to 3 Mo at 2.71 Å, 0 to 3 W at 2.71 Å
   Mo: 6 Te at 2.71 Å, 6 Mo at 3.51 Å
   W: 6 Te at 2.71 Å, 6 W at 3.51 Å

* * *

# Crystal structures (±5 kJ/mol per atom)

MoW2Te2Se4
Space group P3m1 (No. 156), 9 atoms in the conventional cell
Cell: a = 3.352 Å, c = 29.147 Å
Te ×1 at 0.3333 0.6667 0.5114
Te ×1 at 0.3333 0.6667 0.6397
Mo ×1 at 0.0000 0.0000 0.1229
W ×1 at 0.0000 0.0000 0.5756
W ×1 at 0.3333 0.6667 0.3424
Se ×1 at 0.0000 0.0000 0.3989
Se ×1 at 0.3333 0.6667 0.0667
Se ×1 at 0.3333 0.6667 0.1792
Se ×1 at 0.0000 0.0000 0.2860
Volume 283.7 Å³ per formula unit, formation energy -393 kJ/mol

Pr4Ru
Space group Fd-3m (No. 227), 40 atoms in the conventional cell, origin choice 2
Cell: a = 10.870 Å
Pr ×32 at 0.2618 0.2618 0.7618
Ru ×8 at 0.8750 0.8750 0.3750
Volume 160.6 Å³ per formula unit, formation energy 124 kJ/mol
Same arrangement of atoms: Lu4Ni, Y4Rh, Tb4Rh, Lu4Rh

* * *

# MgMo2W2Te4Se2S2 polymorphs (±8 kJ/mol)

A) Cm, 286.3 Å³ per formula unit, relative energy 0.0 kJ/mol
   Mg: 2 Te at 3.10 Å, 6 Mg at 3.34 Å
   Te: 3 Mo at 2.68 Å, 0 to 1 Mg at 3.10 Å
   Mo: 6 Te at 2.68 Å, 6 Mo at 3.34 Å
   W: 0 to 6 Se at 2.54 Å, 0 to 6 S at 2.45 Å
   Se: 3 W at 2.54 Å
   S: 3 W at 2.45 Å

B) P1, 387.3 Å³ per formula unit, relative energy 49.9 kJ/mol
   Mg: 1 S at 2.63 Å, 1 Se at 2.89 Å
   Te: 0 to 3 W at 2.69 Å, 0 to 3 Mo at 2.69 Å
   Mo: 0 to 6 Te at 2.69 Å, 0 to 6 Mo at 3.37 Å, 0 to 6 S at 2.45 Å
   W: 0 to 6 Se at 2.54 Å, 0 to 6 Te at 2.69 Å, 0 to 6 W at 3.37 Å
   Se: 3 W at 2.54 Å, 0 to 1 Mg at 2.89 Å
   S: 3 Mo at 2.45 Å, 0 to 1 Mg at 2.63 Å

C) R3m, 286.7 Å³ per formula unit, relative energy 41.7 kJ/mol
   Mg: 2 Te at 3.09–3.13 Å, 6 Mg at 3.35 Å
   Te: 0 to 3 W at 2.69 Å, 0 to 1 Mg at 3.09–3.13 Å, 0 to 3 Mo at 2.68 Å
   Mo: 0 to 6 Te at 2.68 Å, 0 to 6 Mo at 3.35 Å, 0 to 6 S at 2.45 Å
   W: 0 to 6 Se at 2.54 Å, 0 to 6 Te at 2.69 Å, 0 to 6 W at 3.35 Å
   Se: 3 W at 2.54 Å
   S: 3 Mo at 2.45 Å

* * *

# MgMo3WTe2Se4S2 polymorphs

A) P1, 369.0 Å³ per formula unit, energy above the lowest 21.2 kJ/mol; a = 3.301 Å, b = 3.301 Å, c = 39.145 Å, α = 87.7 °, β = 87.6 °, γ = 60.0 °
   Mg: 1 S at 2.72 Å, 1 Se at 2.82 Å
   Te: 3 Mo at 2.68 Å, 6 Te at 3.30 Å
   Mo: 0 to 6 Se at 2.52 Å, 0 to 6 Te at 2.68 Å, 0 to 6 Mo at 3.30 Å
   W: 6 S at 2.43 Å
   Se: 3 Mo at 2.52 Å, 0 to 1 Mg at 2.82 Å
   S: 3 W at 2.43 Å, 0 to 1 Mg at 2.72 Å

B) R3m, 270.4 Å³ per formula unit, energy above the lowest 0.0 kJ/mol; a = 3.293 Å, c = 86.375 Å
   Mg: 1 Se at 2.84 Å, 1 Te at 3.08 Å
   Te: 3 Mo at 2.68 Å, 0 to 1 Mg at 3.08 Å, 6 Te at 3.29 Å
   Mo: 0 to 6 Se at 2.52 Å, 0 to 6 Te at 2.68 Å, 0 to 6 Mo at 3.29 Å
   W: 6 S at 2.44 Å
   Se: 3 Mo at 2.52 Å, 0 to 1 Mg at 2.84 Å
   S: 3 W at 2.44 Å

C) P1, 363.4 Å³ per formula unit, energy above the lowest 35.1 kJ/mol; a = 3.301 Å, b = 3.302 Å, c = 38.511 Å, α = 88.9 °, β = 88.2 °, γ = 60.0 °
   Mg: 1 S at 2.66 Å, 1 Te at 3.11 Å
   Te: 3 Mo at 2.68 Å, 6 Te at 3.30 Å, 0 to 1 Mg at 3.11 Å
   Mo: 0 to 6 Se at 2.52 Å, 0 to 6 S at 2.43 Å, 0 to 6 Te at 2.68 Å, 0 to 6 Mo at 3.30 Å
   W: 6 Se at 2.53 Å
   Se: 0 to 3 W at 2.53 Å, 0 to 3 Mo at 2.52 Å
   S: 3 Mo at 2.43 Å, 0 to 1 Mg at 2.66 Å

* * *

# Crystal structures (±0.03 eV/atom)

### MgMoW2Te2Se2S2
Space group Cm (No. 8), 20 atoms in the conventional cell
Cell: a = 5.726 Å, b = 3.306 Å, c = 33.503 Å, β = 92.95 °
Mg ×2 at 0.0827 0.0000 0.5490; neighbours 1 S at 2.71 Å, 1 Se at 2.89 Å
Te ×2 at 0.0302 0.5000 0.9289; neighbours 3 Mo at 2.68 Å, 6 Te at 3.31 Å
Te ×2 at 0.4963 0.0000 0.8165; neighbours 3 Mo at 2.68 Å, 6 Te at 3.31 Å
Mo ×2 at 0.1800 0.0000 0.8728; neighbours 6 Te at 2.68 Å, 6 Mo at 3.31 Å
W ×2 at 0.2061 0.5000 0.4127; neighbours 6 Se at 2.53 Å
W ×2 at 0.4546 0.0000 0.6753; neighbours 6 S at 2.43 Å
Se ×2 at 0.0544 0.0000 0.4625; neighbours 3 W at 2.53 Å, 1 Mg at 2.89 Å
Se ×2 at 0.0244 0.0000 0.3631; neighbours 3 W at 2.53 Å
S ×2 at 0.1076 0.0000 0.6300; neighbours 3 W at 2.44 Å, 1 Mg at 2.71 Å
S ×2 at 0.1349 0.0000 0.7205; neighbours 3 W at 2.43 Å
Volume 316.7 Å³ per formula unit, formation energy -0.464 eV/atom

### LiBi4P7O24
Space group P-1 (No. 2), 72 atoms in the conventional cell
Cell: a = 10.431 Å, b = 10.830 Å, c = 10.924 Å, α = 103.21 °, β = 115.80 °, γ = 107.02 °
Li ×2 at 0.4695 0.2214 0.6372; neighbours 4 O at 2.01–2.15 Å
Bi ×2 at 0.4796 0.9371 0.7222; neighbours 7 O at 2.17–2.77 Å
Bi ×2 at 0.9951 0.3358 0.0523; neighbours 6 O at 2.11–2.90 Å
Bi ×2 at 0.5060 0.6432 0.8729; neighbours 6 O at 2.11–2.82 Å
Bi ×2 at 0.9975 0.7798 0.4152; neighbours 5 O at 2.12–2.36 Å
P ×2 at 0.7705 0.8155 0.7637; neighbours 4 O at 1.48–1.57 Å
P ×2 at 0.2610 0.6155 0.4168; neighbours 4 O at 1.50–1.64 Å
P ×2 at 0.2261 0.9424 0.3242; neighbours 4 O at 1.49–1.62 Å
P ×2 at 0.2756 0.0849 0.7824; neighbours 4 O at 1.50–1.63 Å
P ×2 at 0.2903 0.3845 0.5123; neighbours 4 O at 1.49–1.59 Å
P ×2 at 0.7279 0.1563 0.1257; neighbours 4 O at 1.49–1.63 Å
P ×2 at 0.7517 0.5221 0.0553; neighbours 4 O at 1.53–1.56 Å
O ×2 at 0.6929 0.0924 0.7576; neighbours 1 P at 1.53 Å, 1 Bi at 2.17 Å
O ×2 at 0.6732 0.9964 0.5094; neighbours 1 P at 1.49 Å, 1 Li at 2.12 Å, 1 Bi at 2.73 Å
O ×2 at 0.6354 0.0472 0.9687; neighbours 1 P at 1.49 Å, 1 Bi at 2.21 Å
O ×2 at 0.0849 0.1772 0.1136; neighbours 1 P at 1.48 Å, 1 Bi at 2.28 Å
O ×2 at 0.4049 0.7418 0.4582; neighbours 1 P at 1.50 Å, 1 Li at 2.01 Å, 1 Bi at 2.77 Å
O ×2 at 0.1842 0.5017 0.2614; neighbours 1 P at 1.52 Å, 1 Bi at 2.11 Å
O ×2 at 0.7276 0.6139 0.9678; neighbours 1 P at 1.53 Å, 2 Bi at 2.24–2.90 Å
O ×2 at 0.6414 0.8163 0.7913; neighbours 1 P at 1.50 Å, 2 Bi at 2.40–2.57 Å
O ×2 at 0.3310 0.5432 0.5314; neighbours 2 P at 1.58–1.64 Å
O ×2 at 0.4213 0.1196 0.7706; neighbours 1 P at 1.52 Å, 1 Li at 2.15 Å, 1 Bi at 2.25 Å
O ×2 at 0.3130 0.3255 0.3794; neighbours 2 P at 1.57–1.59 Å
O ×2 at 0.1757 0.0616 0.2821; neighbours 2 P at 1.57–1.62 Å
O ×2 at 0.0692 0.8134 0.2520; neighbours 1 P at 1.51 Å, 1 Bi at 2.27 Å
O ×2 at 0.4152 0.3865 0.6492; neighbours 1 P at 1.49 Å, 1 Li at 2.02 Å, 1 Bi at 2.82 Å
O ×2 at 0.8754 0.4817 0.0426; neighbours 1 P at 1.53 Å, 2 Bi at 2.28–2.72 Å
O ×2 at 0.1487 0.6547 0.4502; neighbours 1 P at 1.51 Å, 1 Bi at 2.33 Å
O ×2 at 0.8783 0.2765 0.1671; neighbours 1 P at 1.51 Å, 1 Bi at 2.17 Å
O ×2 at 0.3142 0.1694 0.9339; neighbours 1 P at 1.50 Å, 1 Bi at 2.11 Å
O ×2 at 0.2167 0.9212 0.7630; neighbours 2 P at 1.63 Å
O ×2 at 0.1213 0.3057 0.4647; neighbours 1 P at 1.49 Å, 1 Bi at 2.33 Å
O ×2 at 0.1373 0.0826 0.6534; neighbours 1 P at 1.50 Å, 1 Bi at 2.36 Å
O ×2 at 0.3687 0.7871 0.8270; neighbours 1 P at 1.53 Å, 2 Bi at 2.40–2.49 Å
O ×2 at 0.4105 0.6034 0.0117; neighbours 1 P at 1.54 Å, 1 Bi at 2.20 Å
O ×2 at 0.8051 0.5984 0.2206; neighbours 1 P at 1.56 Å, 1 Bi at 2.12 Å
Volume 483.7 Å³ per formula unit, formation energy -2.166 eV/atom